Relaxed crystal structures (calculated, ±0.07 eV per atom)

### CuInO2
Space group R-3m (No. 166), 12 atoms in the conventional cell
Cell: a = 3.284 Å, c = 17.324 Å
In ×3 at 0.3333 0.6667 0.1667; neighbours 6 O at 2.17 Å
Cu ×3 at 0.0000 0.0000 0.0000; neighbours 2 O at 1.84 Å
O ×6 at 0.6667 0.3333 0.2273; neighbours 1 Cu at 1.84 Å, 3 In at 2.17 Å
Volume 53.9 Å³ per formula unit, formation energy -5.76 eV per formula unit
Same arrangement of atoms: TlAuO2

### CuInO2
Space group P6_3/mmc (No. 194), 8 atoms in the conventional cell
Cell: a = 3.284 Å, c = 11.549 Å
In ×2 at 0.0000 0.0000 0.0000; neighbours 6 O at 2.17 Å
Cu ×2 at 0.6667 0.3333 0.7500; neighbours 2 O at 1.84 Å
O ×4 at 0.3333 0.6667 0.0909; neighbours 1 Cu at 1.84 Å, 3 In at 2.17 Å
Volume 53.9 Å³ per formula unit, formation energy -5.76 eV per formula unit
Same arrangement of atoms: YAuO2, AgSmO2

### Cu3In3O8
Space group P2_1/c (No. 14), 28 atoms in the conventional cell
Cell: a = 6.087 Å, b = 10.059 Å, c = 5.850 Å, β = 111.13 °
In ×4 at 0.9430 0.8322 0.9741; neighbours 7 O at 2.18–2.39 Å
In ×2 at 0.0000 0.5000 0.0000; neighbours 6 O at 2.12–2.20 Å
Cu ×2 at 0.5000 0.0000 0.0000; neighbours 4 O at 1.81–1.83 Å
Cu ×4 at 0.4706 0.6897 0.0019; neighbours 4 O at 1.88–1.94 Å
O ×4 at 0.5239 0.8491 0.8414; neighbours 3 Cu at 1.81–1.94 Å, 1 In at 2.39 Å
O ×4 at 0.1788 0.9847 0.9002; neighbours 1 Cu at 1.83 Å, 3 In at 2.20–2.25 Å
O ×4 at 0.1403 0.6723 0.8718; neighbours 1 Cu at 1.88 Å, 3 In at 2.18–2.21 Å
O ×4 at 0.7943 0.8475 0.5748; neighbours 1 Cu at 1.90 Å, 3 In at 2.12–2.19 Å
Volume 167.1 Å³ per formula unit, formation energy -18.60 eV per formula unit

### CuInPO5
Space group Pnma (No. 62), 32 atoms in the conventional cell
Cell: a = 7.750 Å, b = 6.608 Å, c = 7.279 Å
In ×4 at 0.6741 0.7500 0.2128; neighbours 6 O at 2.07–2.23 Å
Cu ×4 at 0.0000 0.5000 0.0000; neighbours 4 O at 1.97 Å
P ×4 at 0.8912 0.7500 0.6421; neighbours 4 O at 1.51–1.55 Å
O ×4 at 0.4360 0.2500 0.0465; neighbours 1 P at 1.51 Å, 1 In at 2.07 Å
O ×8 at 0.8766 0.5629 0.7693; neighbours 1 P at 1.55 Å, 1 Cu at 1.98 Å, 1 In at 2.14 Å
O ×4 at 0.2388 0.7500 0.9900; neighbours 1 P at 1.52 Å, 1 In at 2.22 Å
O ×4 at 0.0712 0.2500 0.8740; neighbours 2 Cu at 1.97 Å, 2 In at 2.07–2.23 Å
Volume 93.2 Å³ per formula unit, formation energy -15.90 eV per formula unit

### Cu3In2P4O16
Space group P2_1/c (No. 14), 50 atoms in the conventional cell
Cell: a = 8.868 Å, b = 8.797 Å, c = 7.829 Å, β = 108.10 °
In ×4 at 0.7447 0.5009 0.7472; neighbours 6 O at 2.07–2.19 Å
Cu ×4 at 0.9058 0.1287 0.8899; neighbours 5 O at 1.92–2.31 Å
Cu ×2 at 0.5000 0.0000 0.5000; neighbours 4 O at 1.87–2.02 Å
P ×4 at 0.5871 0.3108 0.3580; neighbours 4 O at 1.51–1.57 Å
P ×4 at 0.0998 0.1624 0.3399; neighbours 4 O at 1.51–1.57 Å
O ×4 at 0.9057 0.9161 0.8349; neighbours 1 P at 1.52 Å, 2 Cu at 1.92–2.31 Å
O ×4 at 0.2348 0.3896 0.9990; neighbours 1 P at 1.51 Å, 1 In at 2.16 Å
O ×4 at 0.5615 0.6401 0.6028; neighbours 1 P at 1.51 Å, 1 In at 2.07 Å
O ×4 at 0.9376 0.3536 0.8809; neighbours 1 P at 1.57 Å, 1 Cu at 2.00 Å, 1 In at 2.14 Å
O ×4 at 0.9044 0.8377 0.1914; neighbours 1 P at 1.56 Å, 1 Cu at 2.00 Å, 1 In at 2.14 Å
O ×4 at 0.7387 0.1350 0.0111; neighbours 1 P at 1.57 Å, 1 Cu at 1.99 Å, 1 In at 2.19 Å
O ×4 at 0.4124 0.8654 0.6562; neighbours 1 P at 1.55 Å, 1 Cu at 2.02 Å, 1 In at 2.14 Å
O ×4 at 0.6126 0.3733 0.1892; neighbours 1 P at 1.51 Å, 1 Cu at 1.87 Å
Volume 290.3 Å³ per formula unit, formation energy -51.93 eV per formula unit

### PaCu2In
Space group Fm-3m (No. 225), 16 atoms in the conventional cell
Cell: a = 6.620 Å
Pa ×4 at 0.0000 0.0000 0.5000; neighbours 8 Cu at 2.87 Å, 6 In at 3.31 Å, 12 Pa at 4.68 Å
In ×4 at 0.0000 0.0000 0.0000; neighbours 8 Cu at 2.87 Å, 6 Pa at 3.31 Å
Cu ×8 at 0.2500 0.2500 0.2500; neighbours 4 In at 2.87 Å, 4 Pa at 2.87 Å
Volume 72.5 Å³ per formula unit, formation energy -0.80 eV per formula unit
Same arrangement of atoms: YScCu2